## Relaxed crystal structure (calculated, from a machine-learned potential, ±0.7 kcal/mol per atom)

K5Na3Nb5W3O24
Space group P1 (No. 1), 40 atoms in the conventional cell
Cell: a = 7.869 Å, b = 7.870 Å, c = 7.874 Å, α = 89.99 °, β = 89.99 °, γ = 90.00 °
K ×1; neighbours 12 O at 2.77–2.81 Å
K ×1; neighbours 12 O at 2.78–2.82 Å
K ×1; neighbours 12 O at 2.78–2.81 Å
K ×1; neighbours 12 O at 2.78–2.82 Å
K ×1; neighbours 12 O at 2.77–2.81 Å
Na ×1; neighbours 12 O at 2.70–2.81 Å
Na ×1; neighbours 12 O at 2.71–2.82 Å
Na ×1; neighbours 12 O at 2.70–2.82 Å
Nb ×1; neighbours 6 O at 1.95–2.02 Å
Nb ×1; neighbours 6 O at 1.95–2.02 Å
Nb ×1; neighbours 6 O at 1.95–2.03 Å
Nb ×1; neighbours 6 O at 1.93–2.02 Å
Nb ×1; neighbours 6 O at 1.96–1.98 Å
W ×1; neighbours 6 O at 1.92–1.98 Å
W ×1; neighbours 6 O at 1.92–1.98 Å
W ×1; neighbours 6 O at 1.92–1.97 Å
O ×1; neighbours 2 W at 1.96 Å, 2 K at 2.79 Å, 2 Na at 2.81 Å
O ×1; neighbours 1 W at 1.93 Å, 1 Nb at 1.99 Å, 2 Na at 2.77 Å, 2 K at 2.80 Å
O ×1; neighbours 2 Nb at 1.96 Å, 2 Na at 2.75 Å, 2 K at 2.80 Å
O ×1; neighbours 2 Nb at 1.95–1.98 Å, 2 Na at 2.70 Å, 2 K at 2.81 Å
O ×1; neighbours 2 W at 1.97 Å, 3 K at 2.78–2.80 Å, 1 Na at 2.80 Å
O ×1; neighbours 1 W at 1.93 Å, 1 Nb at 2.01 Å, 1 Na at 2.77 Å, 3 K at 2.78–2.81 Å
O ×1; neighbours 2 Nb at 1.97 Å, 1 Na at 2.74 Å, 3 K at 2.78–2.81 Å
O ×1; neighbours 2 Nb at 1.97 Å, 1 Na at 2.70 Å, 3 K at 2.77–2.82 Å
O ×1; neighbours 1 W at 1.92 Å, 1 Nb at 2.01 Å, 2 Na at 2.79 Å, 2 K at 2.80 Å
O ×1; neighbours 1 W at 1.92 Å, 1 Nb at 2.01 Å, 2 Na at 2.75 Å, 2 K at 2.80 Å
O ×1; neighbours 1 W at 1.93 Å, 1 Nb at 2.02 Å, 3 K at 2.78–2.81 Å, 1 Na at 2.79 Å
O ×1; neighbours 1 W at 1.93 Å, 1 Nb at 2.02 Å, 1 Na at 2.76 Å, 3 K at 2.77–2.81 Å
O ×1; neighbours 1 W at 1.92 Å, 1 Nb at 2.00 Å, 2 Na at 2.76 Å, 2 K at 2.80 Å
O ×1; neighbours 2 Nb at 1.95–1.98 Å, 2 Na at 2.73 Å, 2 K at 2.80 Å
O ×1; neighbours 1 W at 1.93 Å, 1 Nb at 2.02 Å, 1 Na at 2.76 Å, 3 K at 2.78–2.81 Å
O ×1; neighbours 2 Nb at 1.97 Å, 1 Na at 2.73 Å, 3 K at 2.78–2.81 Å
O ×1; neighbours 2 W at 1.98 Å, 4 K at 2.78 Å
O ×1; neighbours 2 W at 1.95 Å, 1 K at 2.80 Å, 3 Na at 2.81 Å
O ×1; neighbours 2 Nb at 1.97 Å, 4 K at 2.78 Å
O ×1; neighbours 2 Nb at 1.95 Å, 3 Na at 2.75–2.77 Å, 1 K at 2.80 Å
O ×1; neighbours 1 W at 1.94 Å, 1 Nb at 2.03 Å, 4 K at 2.77 Å
O ×1; neighbours 1 W at 1.92 Å, 1 Nb at 1.98 Å, 3 Na at 2.78–2.81 Å, 1 K at 2.80 Å
O ×1; neighbours 2 Nb at 1.96–2.00 Å, 4 K at 2.78–2.80 Å
O ×1; neighbours 2 Nb at 1.93–1.98 Å, 3 Na at 2.72–2.75 Å, 1 K at 2.81 Å
Volume 487.6 Å³ per formula unit, formation energy -2353 kcal/mol